Median bond lengths in relaxed crystals (computed, from a machine-learned potential)

{"bond": "Sm–O", "neighbours": "4", "average length, median (Å)": "2.30", "average length, middle 80% (Å)": "2.24–2.49", "crystals": "4", "example": "MgCuSm2O4"}
{"bond": "Sm–O", "neighbours": "5", "average length, median (Å)": "2.34", "average length, middle 80% (Å)": "2.26–2.41", "crystals": "10", "example": "Sr4CaSm2Ta2O12"}
{"bond": "Sm–O", "neighbours": "6", "average length, median (Å)": "2.29", "average length, middle 80% (Å)": "2.22–2.39", "crystals": "202", "example": "RbSmO2"}
{"bond": "Sm–O", "neighbours": "7", "average length, median (Å)": "2.39", "average length, middle 80% (Å)": "2.35–2.44", "crystals": "72", "example": "MgSm4Tm4O12"}
{"bond": "Sm–O", "neighbours": "8", "average length, median (Å)": "2.43", "average length, middle 80% (Å)": "2.38–2.48", "crystals": "206", "example": "SmVO4"}
{"bond": "Sm–O", "neighbours": "9", "average length, median (Å)": "2.49", "average length, middle 80% (Å)": "2.45–2.54", "crystals": "35", "example": "SmGaGe2O7"}
{"bond": "Sm–O", "neighbours": "10", "average length, median (Å)": "2.52", "average length, middle 80% (Å)": "2.47–2.57", "crystals": "12", "example": "SmH12N3O15"}
{"bond": "Sm–O", "neighbours": "12", "average length, median (Å)": "2.70", "average length, middle 80% (Å)": "2.56–2.82", "crystals": "65", "example": "La7SmMn8O24"}


SmZPb in P6_3mc (No. 186): Z = Cu, Ag and Au (±5 kJ/mol per atom)

compound  a (Å)  c (Å)  Z–Pb distance (Å)  formation energy from the elements (kJ/mol)
SmCuPb    4.574  7.456  2.71               -173
SmAgPb    4.757  7.510  2.82               -172
SmAuPb    4.721  7.519  2.82               -225


Relaxed crystal structure (±0.05 eV per atom)

Sm5Pb3
Space group P6_3/mcm (No. 193), 16 atoms in the conventional cell
Cell: a = 9.160 Å, c = 6.626 Å
Sm ×4 at 0.6667 0.3333 0.5000; neighbours 6 Pb at 3.27 Å, 8 Sm at 3.31–3.90 Å
Sm ×6 at 0.7555 0.7555 0.2500; neighbours 5 Pb at 3.15–3.58 Å, 10 Sm at 3.88–4.00 Å
Pb ×6 at 0.3926 0.3926 0.2500; neighbours 9 Sm at 3.15–3.58 Å
Volume 240.7 Å³ per formula unit, formation energy −6.05 eV per formula unit


Crystal structures of SmPdPb (±0.5 kcal/mol)

a) P-6m2, 68.6 Å³ per formula unit, relative energy 2.4 kcal/mol; a = 4.708 Å, c = 3.573 Å
   Sm (0.667, 0.333, 0.500): 6 Pd at 3.25 Å, 6 Pb at 3.25 Å, 8 Sm at 3.57–4.71 Å
   Pd (0.333, 0.667, 0.000): 3 Pb at 2.72 Å, 6 Sm at 3.25 Å
   Pb (0.000, 0.000, 0.000): 3 Pd at 2.72 Å, 6 Sm at 3.25 Å, 2 Pb at 3.57 Å
b) P-62m, 67.4 Å³ per formula unit, relative energy 0.0 kcal/mol; a = 7.637 Å, c = 4.006 Å
   Sm (0.403, 0.403, 0.000): 5 Pd at 3.07 Å, 6 Pb at 3.25–3.37 Å, 6 Sm at 4.01–4.03 Å
   Pd (0.667, 0.333, 0.500): 3 Pb at 2.86 Å, 6 Sm at 3.07 Å
   Pd (0.000, 0.000, 0.000): 6 Pb at 2.83 Å, 3 Sm at 3.08 Å
   Pb (0.738, 0.738, 0.500): 4 Pd at 2.83–2.86 Å, 6 Sm at 3.25–3.37 Å, 2 Pb at 3.47 Å


Crystal structures of SmPdSi (±7 meV/atom)

A) P-6m2, 59.3 Å³ per formula unit, relative energy 49 meV/atom
   Sm: 6 Pd at 3.10 Å, 6 Si at 3.10 Å, 8 Sm at 3.71–4.30 Å
   Si: 3 Pd at 2.48 Å, 6 Sm at 3.10 Å
   Pd: 3 Si at 2.48 Å, 6 Sm at 3.10 Å

B) Pnma, 57.3 Å³ per formula unit, relative energy 29 meV/atom
   Sm: 6 Pd at 3.01–3.23 Å, 6 Si at 3.02–3.17 Å, 8 Sm at 3.63–4.93 Å
   Si: 4 Pd at 2.52–2.74 Å, 6 Sm at 3.02–3.17 Å
   Pd: 4 Si at 2.52–2.74 Å, 6 Sm at 3.01–3.23 Å

C) Pnma, 57.2 Å³ per formula unit, relative energy 0 meV/atom
   Sm: 6 Pd at 2.92–3.21 Å, 6 Si at 2.97–3.24 Å, 8 Sm at 3.57–4.90 Å
   Si: 3 to 4 Pd at 2.51–2.81 Å, 6 Sm at 2.97–3.24 Å, 0 to 1 Si at 2.60 Å
   Pd: 3 to 4 Si at 2.51–2.81 Å, 6 Sm at 2.92–3.21 Å, 0 to 1 Pd at 3.02 Å


RbSmM2 in R-3m (No. 166): M = O, S and Se (±0.7 kcal/mol per atom)

| compound | a (Å) | c (Å) | energy of formation (kcal/mol) |
| --- | --- | --- | --- |
| RbSmO2 | 3.569 | 19.387 | -270 |
| RbSmS2 | 4.125 | 22.699 | -196 |
| RbSmSe2 | 4.275 | 23.546 | -184 |


RbSm2J5 in P2_1/c (No. 14): J = Cl, Br and I (±0.03 eV/atom)

compound,a (Å),b (Å),c (Å),β (°),volume per formula unit (Å³),formation energy from the elements (eV/atom)
RbSm2Cl5,8.934,7.828,12.561,90.2,219.6,−2.665
RbSm2Br5,9.345,8.251,13.175,90.2,254.0,−2.285
RbSm2I5,9.964,8.894,14.175,90.2,314.0,−1.842


Crystal structures of Rb3SmCl6 (±6 kJ/mol)

A) C2/c, 317.6 Å³ per formula unit, energy above the lowest 0.0 kJ/mol; a = 25.611 Å, b = 7.890 Å, c = 12.739 Å, β = 99.2 °
   Rb: 8 to 9 Cl at 3.15–4.17 Å
   Sm: 6 Cl at 2.65–2.70 Å
   Cl: 1 Sm at 2.65–2.70 Å, 4 to 5 Rb at 3.15–4.17 Å

B) Fm-3m, 366.7 Å³ per formula unit, energy above the lowest 91.9 kJ/mol; a = 11.362 Å
   Rb: 6 to 12 Cl at 3.02–4.02 Å
   Sm: 6 Cl at 2.66 Å
   Cl: 1 Sm at 2.66 Å, 5 Rb at 3.02–4.02 Å


Crystal structures of Rb3Sm (±7 meV/atom)

A) Pm-3m, 303.8 Å³ per formula unit, relative energy 0 meV/atom
   Rb: 8 Rb at 4.75 Å, 4 Sm at 4.75 Å
   Sm: 12 Rb at 4.75 Å
B) I4/mmm, 304.4 Å³ per formula unit, relative energy 2 meV/atom
   Rb: 8 Rb at 4.75 Å, 4 Sm at 4.75 Å
   Rb: 8 Rb at 4.75 Å, 4 Sm at 4.77 Å
   Sm: 12 Rb at 4.75 Å
C) Fm-3m, 299.3 Å³ per formula unit, relative energy 6 meV/atom
   Rb: 10 Rb at 4.60–5.31 Å, 4 Sm at 4.60 Å
   Rb: 8 Rb at 4.60 Å
   Sm: 8 Rb at 4.60 Å


Mixtures of solids and their lowest-energy products at 0 K

Sm2S3 + Sn: no products of lower energy found

2 WCl6 + 3 Mo = 3 MoCl2 + WCl2 + WCl4
Formation energies (kJ/mol): WCl6 -613; Mo 0; MoCl2 -310; WCl2 -244; WCl4 -467.
ΔE = 3×(-310) + 1×(-244) + 1×(-467) − 2×(-613) − 3×(0) = -415 ± 30 kJ/mol

SmF3 + Ni: no products of lower energy found

PdCl2 + SbCl5: no products of lower energy found